Mixtures of solids and their lowest-energy products at 0 K (calculated)

LiF + MoF6: no products of lower energy found

CsCl + Hf: no products of lower energy found

HgF2 + CoF3: no products of lower energy found

PbBr2 + Mg → Pb + MgBr2
Formation energies (kcal/mol): PbBr2 -63; Mg 0; Pb 0; MgBr2 -122.
ΔE = 1×(0) + 1×(-122) − 1×(-63) − 1×(0) = -59 ± 1.8 kcal/mol

Ce2Te3 + Mo: no products of lower energy found

Hg2F2 + TbF3: no products of lower energy found

Hg2Cl2 + AgCl: no products of lower energy found

CdS + PtS2: no products of lower energy found

HCl + Rh: no products of lower energy found

EuSe + Sc2Se3 → EuSc2Se4
Formation energies (kcal/mol): EuSe -109; Sc2Se3 -227; EuSc2Se4 -342.
ΔE = 1×(-342) − 1×(-109) − 1×(-227) = -6 ± 5 kcal/mol


Solid-state reactions, energies at 0 K

2 LiF + CaCl2 = 2 LiCl + CaF2   −0.13 ± 0.05 eV
2 AlF3 + Lu2S3 = Al2S3 + 2 LuF3   1.59 ± 0.3 eV


Mixtures of solids and their lowest-energy products at 0 K

3 LiF + RhF3 ⟶ Li3RhF6
Formation energies (eV): LiF -6.424; RhF3 -6.570; Li3RhF6 -26.069.
ΔE = 1×(-26.069) − 3×(-6.424) − 1×(-6.570) ≈ -0.23 ± 0.07 eV

BeCl2 + Pb: no products of lower energy found

LiF + Pt: no products of lower energy found

MgS + Ru: no products of lower energy found

EuTe + Pr: no products of lower energy found

RbF + Ru: no products of lower energy found

RuTe2 + Na2Te: no products of lower energy found

Na2O + Ba ⟶ 2 Na + BaO
Formation energies (eV): Na2O -4.29; Ba 0.00; Na 0.00; BaO -5.73.
ΔE = 2×(0.00) + 1×(-5.73) − 1×(-4.29) − 1×(0.00) = -1.44 ± 0.08 eV

3 SiS2 + 7 Ir ⟶ 2 Ir2S3 + 3 IrSi
Formation energies (eV): SiS2 -2.359; Ir 0.000; Ir2S3 -2.262; IrSi -1.282.
ΔE = 2×(-2.262) + 3×(-1.282) − 3×(-2.359) − 7×(0.000) ≈ -1.29 ± 0.5 eV

OsCl4 + NaCl: no products of lower energy found


Solid-state reactions, energies at 0 K

3 LiF + YCl3 = 3 LiCl + YF3
Formation energies (eV): LiF -6.424; YCl3 -10.550; LiCl -4.250; YF3 -17.974.
ΔE = 3×(-4.250) + 1×(-17.974) − 3×(-6.424) − 1×(-10.550) ≈ -0.90 ± 0.07 eV

4 GaCl3 + 3 ZrTe2 = 2 Ga2Te3 + 3 ZrCl4
Formation energies (eV): GaCl3 -5.411; ZrTe2 -3.079; Ga2Te3 -2.044; ZrCl4 -10.244.
ΔE = 2×(-2.044) + 3×(-10.244) − 4×(-5.411) − 3×(-3.079) ≈ -3.94 ± 0.8 eV

4 KF + ZrI4 = 4 KI + ZrF4
Formation energies (eV): KF -5.888; ZrI4 -5.165; KI -3.407; ZrF4 -19.887.
ΔE = 4×(-3.407) + 1×(-19.887) − 4×(-5.888) − 1×(-5.165) ≈ -4.80 ± 0.09 eV

SrBr2 + ZnS = SrS + ZnBr2
Formation energies (eV): SrBr2 -7.36; ZnS -2.09; SrS -4.97; ZnBr2 -3.32.
ΔE = 1×(-4.97) + 1×(-3.32) − 1×(-7.36) − 1×(-2.09) = 1.16 ± 0.11 eV

3 Rb2Te + Gd2Se3 = 3 Rb2Se + Gd2Te3
Formation energies (eV): Rb2Te -3.52; Gd2Se3 -10.82; Rb2Se -3.75; Gd2Te3 -8.19.
ΔE = 3×(-3.75) + 1×(-8.19) − 3×(-3.52) − 1×(-10.82) = 1.94 ± 0.4 eV

4 ScF3 + 3 ZrS2 = 2 Sc2S3 + 3 ZrF4
Formation energies (eV): ScF3 -17.129; ZrS2 -5.228; Sc2S3 -11.074; ZrF4 -19.887.
ΔE = 2×(-11.074) + 3×(-19.887) − 4×(-17.129) − 3×(-5.228) ≈ 2.39 ± 0.6 eV


Mixtures of solids and their lowest-energy products at 0 K

MgF2 + XeF6: no products of lower energy found

2 SmF3 + 3 Ca = 2 Sm + 3 CaF2
Formation energies (eV): SmF3 -17.545; Ca 0.000; Sm 0.000; CaF2 -12.776.
ΔE = 2×(0.000) + 3×(-12.776) − 2×(-17.545) − 3×(0.000) ≈ -3.24 ± 0.2 eV

5 YI3 + 6 Pr = 5 Y + 3 Pr2I5
Formation energies (eV): YI3 -6.544; Pr 0.000; Y 0.000; Pr2I5 -11.202.
ΔE = 5×(0.000) + 3×(-11.202) − 5×(-6.544) − 6×(0.000) ≈ -0.89 ± 0.5 eV

CeCl3 + TiCl4: no products of lower energy found

2 TlCl + WCl4 = Tl2WCl6
Formation energies (eV): TlCl -2.099; WCl4 -4.838; Tl2WCl6 -9.603.
ΔE = 1×(-9.603) − 2×(-2.099) − 1×(-4.838) ≈ -0.57 ± 0.07 eV

MoF6 + 2 Ho = Mo + 2 HoF3
Formation energies (eV): MoF6 -16.8391; Ho 0.0000; Mo 0.0000; HoF3 -17.6524.
ΔE = 1×(0.0000) + 2×(-17.6524) − 1×(-16.8391) − 2×(0.0000) ≈ -18.47 ± 0.18 eV

HfSe2 + Re: no products of lower energy found

MoS2 + 2 Mg = Mo + 2 MgS
Formation energies (eV): MoS2 -2.88; Mg 0.00; Mo 0.00; MgS -3.49.
ΔE = 1×(0.00) + 2×(-3.49) − 1×(-2.88) − 2×(0.00) = -4.10 ± 0.17 eV

12 ZnTe + 9 Er = 4 Er2Te3 + ErZn12
Formation energies (eV): ZnTe -1.2143; Er 0.0000; Er2Te3 -8.2550; ErZn12 -2.3239.
ΔE = 4×(-8.2550) + 1×(-2.3239) − 12×(-1.2143) − 9×(0.0000) ≈ -20.77 ± 1.3 eV

ThS2 + ZnS: no products of lower energy found


Solid-state reactions, energies at 0 K

3 MgF2 + Al2Te3 ⟶ 3 MgTe + 2 AlF3   1 ± 10 kcal/mol
Na2S + 2 KF ⟶ 2 NaF + K2S   -2 ± 4 kcal/mol
Ca3N2 + 2 AlF3 ⟶ 3 CaF2 + 2 AlN   -213 ± 10 kcal/mol
3 MgF2 + Ca3N2 ⟶ Mg3N2 + 3 CaF2   -83 ± 11 kcal/mol
3 K2S + Zn3N2 ⟶ 2 K3N + 3 ZnS   210 ± 11 kcal/mol
3 ZnI2 + La2Se3 ⟶ 3 ZnSe + 2 LaI3   -28 ± 10 kcal/mol


3 MgF2 + Sc2Se3 ⟶ 3 MgSe + 2 ScF3   35 ± 10 kcal/mol
3 ZnO + Gd2Se3 ⟶ 3 ZnSe + Gd2O3   -65 ± 8 kcal/mol
2 CdSe + HfBr4 ⟶ 2 CdBr2 + HfSe2   -13 ± 6 kcal/mol
3 BaCl2 + 2 ScI3 ⟶ 3 BaI2 + 2 ScCl3   -32 ± 3 kcal/mol
3 AgF + LuI3 ⟶ 3 AgI + LuF3   -167 ± 1.7 kcal/mol
6 AgI + Ga2O3 ⟶ 3 Ag2O + 2 GaI3   220 ± 7 kcal/mol


Median bond lengths in relaxed crystals

bond,neighbours,"average length, median (Å)","average length, middle 80% (Å)",crystals,example
Mg(II)–F,6,1.97,1.95–2.01,42,K2MgF4